Crystal structures (calculated, ±0.05 eV per atom)

### BaMo2P4O16
Space group P2_1/c (No. 14), 46 atoms in the conventional cell
Cell: a = 8.001 Å, b = 7.885 Å, c = 12.243 Å, β = 129.14 °
Ba ×2 at 0.0000 0.5000 0.5000; neighbours 12 O at 2.65–3.58 Å
Mo ×4 at 0.3837 0.7769 0.8384; neighbours 6 O at 1.67–2.13 Å
P ×4 at 0.9634 0.8974 0.2882; neighbours 4 O at 1.48–1.64 Å
P ×4 at 0.6542 0.0909 0.4327; neighbours 4 O at 1.51–1.58 Å
O ×4 at 0.1115 0.2489 0.6777; neighbours 1 P at 1.48 Å, 1 Ba at 2.65 Å
O ×4 at 0.8608 0.9987 0.5652; neighbours 2 P at 1.58–1.64 Å
O ×4 at 0.7233 0.1942 0.3615; neighbours 1 P at 1.53 Å, 1 Mo at 2.03 Å, 1 Ba at 2.98 Å
O ×4 at 0.3810 0.1232 0.0799; neighbours 1 Mo at 1.67 Å, 1 Ba at 2.73 Å
O ×4 at 0.2073 0.9726 0.8132; neighbours 1 P at 1.52 Å, 1 Mo at 1.98 Å, 1 Ba at 3.58 Å
O ×4 at 0.0865 0.8551 0.2340; neighbours 1 P at 1.53 Å, 1 Mo at 2.13 Å, 1 Ba at 2.74 Å
O ×4 at 0.4263 0.7118 0.0132; neighbours 1 P at 1.52 Å, 1 Mo at 2.01 Å
O ×4 at 0.4941 0.9555 0.3351; neighbours 1 P at 1.51 Å, 1 Mo at 2.05 Å, 1 Ba at 3.48 Å
Volume 299.6 Å³ per formula unit, formation energy -57.36 eV per formula unit

### AuCdSb
Space group F-43m (No. 216), 12 atoms in the conventional cell
Cell: a = 6.516 Å
Cd ×4 at 0.7500 0.2500 0.7500; neighbours 4 Au at 2.82 Å, 6 Sb at 3.26 Å
Sb ×4 at 0.7500 0.2500 0.2500; neighbours 4 Au at 2.82 Å, 6 Cd at 3.26 Å
Au ×4 at 0.5000 0.5000 0.5000; neighbours 4 Cd at 2.82 Å, 4 Sb at 2.82 Å
Volume 69.2 Å³ per formula unit, formation energy -0.30 eV per formula unit
Same arrangement of atoms: VPtAl, LiAlGe, LiInSn, NaYSi

### Na2Bi2C4SO16
Space group P1 (No. 1), 50 atoms in the conventional cell
Cell: a = 9.309 Å, b = 9.429 Å, c = 9.647 Å, α = 64.15 °, β = 63.58 °, γ = 65.56 °
Na ×1 at 0.3498 0.8465 0.5478; neighbours 7 O at 2.28–2.98 Å
Na ×1 at 0.5695 0.3068 0.2868; neighbours 6 O at 2.26–2.94 Å
Na ×1 at 0.9506 0.4471 0.4600; neighbours 7 O at 2.36–2.93 Å
Na ×1 at 0.5362 0.3146 0.8662; neighbours 7 O at 2.36–2.77 Å
Bi ×1 at 0.8682 0.8379 0.8700; neighbours 6 O at 2.08–2.14 Å
Bi ×1 at 0.9130 0.3588 0.8951; neighbours 8 O at 2.29–2.61 Å
Bi ×1 at 0.9086 0.8974 0.3763; neighbours 8 O at 2.31–2.60 Å
Bi ×1 at 0.3633 0.8998 0.9167; neighbours 8 O at 2.30–2.59 Å
C ×1 at 0.0883 0.0662 0.7231; neighbours 3 O at 1.24–1.35 Å
C ×1 at 0.7262 0.0633 0.0812; neighbours 3 O at 1.25–1.34 Å
C ×1 at 0.1002 0.1054 0.1008; neighbours 3 O at 1.28 Å
C ×1 at 0.0464 0.7255 0.1042; neighbours 3 O at 1.24–1.34 Å
C ×1 at 0.6594 0.0501 0.6268; neighbours 3 O at 1.24–1.35 Å
C ×1 at 0.6666 0.6665 0.6850; neighbours 3 O at 1.28 Å
C ×1 at 0.0657 0.6099 0.6442; neighbours 3 O at 1.23–1.36 Å
C ×1 at 0.6027 0.6327 0.0602; neighbours 3 O at 1.24–1.35 Å
S ×1 at 0.5334 0.5083 0.5268; neighbours 4 O at 1.45–1.50 Å
S ×1 at 0.2658 0.2147 0.2818; neighbours 4 O at 1.44–1.51 Å
O ×1 at 0.0635 0.9428 0.7083; neighbours 1 C at 1.35 Å, 1 Bi at 2.08 Å, 1 Na at 2.42 Å
O ×1 at 0.2369 0.0569 0.6882; neighbours 1 C at 1.24 Å, 1 Na at 2.50 Å, 1 Bi at 2.54 Å
O ×1 at 0.6795 0.2141 0.0647; neighbours 1 C at 1.26 Å, 2 Na at 2.31–2.45 Å, 1 Bi at 2.57 Å
O ×1 at 0.7820 0.9479 0.1896; neighbours 1 C at 1.25 Å, 1 Bi at 2.35 Å
O ×1 at 0.9858 0.6217 0.7981; neighbours 1 C at 1.36 Å, 2 Bi at 2.13–2.51 Å
O ×1 at 0.1652 0.1808 0.9493; neighbours 1 C at 1.29 Å, 2 Bi at 2.38–2.59 Å
O ×1 at 0.7098 0.5068 0.1037; neighbours 1 C at 1.24 Å, 1 Na at 2.34 Å, 1 Bi at 2.54 Å
O ×1 at 0.1865 0.9660 0.1690; neighbours 1 C at 1.28 Å, 2 Bi at 2.44–2.60 Å
O ×1 at 0.9472 0.1624 0.1766; neighbours 1 C at 1.28 Å, 2 Bi at 2.45–2.61 Å
O ×1 at 0.4548 0.4602 0.4552; neighbours 1 S at 1.49 Å, 1 Na at 2.26 Å
O ×1 at 0.6645 0.0825 0.4818; neighbours 1 C at 1.28 Å, 1 Na at 2.29 Å, 1 Bi at 2.34 Å
O ×1 at 0.2905 0.2987 0.1039; neighbours 1 S at 1.50 Å, 1 Na at 2.41 Å
O ×1 at 0.9501 0.6807 0.0695; neighbours 1 C at 1.34 Å, 1 Bi at 2.09 Å
O ×1 at 0.1307 0.8215 0.9867; neighbours 1 C at 1.27 Å, 1 Bi at 2.30 Å
O ×1 at 0.5563 0.6630 0.3906; neighbours 1 S at 1.50 Å, 1 Na at 2.44 Å
O ×1 at 0.6895 0.3926 0.5465; neighbours 1 S at 1.45 Å, 2 Na at 2.39–2.66 Å
O ×1 at 0.0958 0.2091 0.3765; neighbours 1 S at 1.44 Å, 1 Na at 2.37 Å
O ×1 at 0.3885 0.0593 0.3122; neighbours 1 S at 1.44 Å, 1 Na at 2.28 Å
O ×1 at 0.5412 0.1029 0.7352; neighbours 1 C at 1.24 Å, 1 Bi at 2.57 Å, 1 Na at 2.77 Å
O ×1 at 0.8025 0.9432 0.6529; neighbours 1 C at 1.35 Å, 2 Bi at 2.14–2.57 Å
O ×1 at 0.4166 0.5426 0.6774; neighbours 1 S at 1.45 Å, 2 Na at 2.36–2.50 Å
O ×1 at 0.0424 0.6715 0.2483; neighbours 1 C at 1.24 Å, 1 Na at 2.36 Å, 1 Bi at 2.52 Å
O ×1 at 0.3010 0.3451 0.3033; neighbours 1 S at 1.51 Å, 2 Na at 2.31–2.85 Å
O ×1 at 0.7843 0.6875 0.5467; neighbours 1 C at 1.29 Å, 1 Bi at 2.31 Å, 1 Na at 2.42 Å
O ×1 at 0.5313 0.7819 0.7061; neighbours 1 C at 1.28 Å, 1 Bi at 2.35 Å, 1 Na at 2.49 Å
O ×1 at 0.9610 0.1799 0.7647; neighbours 1 C at 1.27 Å, 1 Bi at 2.31 Å, 1 Na at 2.93 Å
O ×1 at 0.6854 0.5281 0.7963; neighbours 1 C at 1.28 Å, 1 Bi at 2.37 Å, 1 Na at 2.59 Å
O ×1 at 0.7096 0.0298 0.9679; neighbours 1 C at 1.34 Å, 1 Bi at 2.09 Å, 1 Na at 2.51 Å
O ×1 at 0.1124 0.7254 0.5284; neighbours 1 C at 1.23 Å, 1 Bi at 2.50 Å, 1 Na at 2.98 Å
O ×1 at 0.0791 0.4714 0.6406; neighbours 1 C at 1.27 Å, 1 Bi at 2.29 Å, 1 Na at 2.64 Å
O ×1 at 0.4512 0.6453 0.0913; neighbours 1 C at 1.27 Å, 1 Bi at 2.31 Å, 1 Na at 2.94 Å
O ×1 at 0.6409 0.7767 0.9672; neighbours 1 C at 1.35 Å, 2 Bi at 2.11–2.53 Å
Volume 328.3 Å³ per formula unit, formation energy -35.19 eV per formula unit

### V3Ir
Space group Pm-3n (No. 223), 8 atoms in the conventional cell
Cell: a = 4.770 Å
V ×6 at 0.0000 0.7500 0.5000; neighbours 10 V at 2.39–2.92 Å, 4 Ir at 2.67 Å
Ir ×2 at 0.0000 0.0000 0.0000; neighbours 12 V at 2.67 Å
Volume 54.3 Å³ per formula unit, formation energy -2.02 eV per formula unit
Same arrangement of atoms: V3Pd, V3Au, Ta3Au, Cr3Ga

### RbGdMo2O8
Space group C2/c (No. 15), 48 atoms in the conventional cell
Cell: a = 10.619 Å, b = 10.385 Å, c = 7.699 Å, β = 130.86 °
Rb ×4 at 0.5000 0.6940 0.7500; neighbours 12 O at 2.80–3.24 Å
Gd ×4 at 0.5000 0.2693 0.7500; neighbours 8 O at 2.29–2.61 Å
Mo ×8 at 0.3062 0.9993 0.7620; neighbours 6 O at 1.74–2.44 Å
O ×8 at 0.3125 0.9229 0.5666; neighbours 2 Mo at 1.74–2.44 Å, 2 Rb at 2.80 Å
O ×8 at 0.7675 0.1583 0.8700; neighbours 1 Mo at 1.83 Å, 2 Gd at 2.40–2.61 Å, 1 Rb at 3.17 Å
O ×8 at 0.5260 0.1072 0.9729; neighbours 2 Mo at 1.95–2.09 Å, 1 Gd at 2.29 Å, 1 Rb at 3.11 Å
O ×8 at 0.1283 0.9268 0.6951; neighbours 1 Mo at 1.77 Å, 1 Gd at 2.34 Å, 2 Rb at 3.01–3.24 Å
Volume 160.6 Å³ per formula unit, formation energy -30.67 eV per formula unit

### KNa7Cr2V6O20
Space group P1 (No. 1), 144 atoms in the conventional cell
Cell: a = 10.697 Å, b = 10.988 Å, c = 16.192 Å, α = 109.78 °, β = 108.93 °, γ = 90.02 °
K: neighbours 10 O at 2.51–3.52 Å
Na: neighbours 8 O at 2.23–2.97 Å
V: neighbours 4 to 6 O at 1.65–2.21 Å
Cr: neighbours 5 to 6 O at 1.86–2.23 Å
O: neighbours 0 to 2 V at 1.65–2.21 Å, 1 to 4 Na at 2.23–2.97 Å, 0 to 2 Cr at 1.86–2.23 Å, 0 to 3 K at 2.51–3.52 Å
Volume 420.2 Å³ per formula unit, formation energy -81.00 eV per formula unit

### La2Mn3Cu9P7
Space group P-6 (No. 174), 21 atoms in the conventional cell
Cell: a = 9.640 Å, c = 3.881 Å
La ×1 at 0.0000 0.0000 0.5000; neighbours 6 P at 3.00 Å, 12 Cu at 3.24–3.34 Å, 2 La at 3.88 Å
La ×1 at 0.6667 0.3333 0.0000; neighbours 6 P at 2.98 Å, 9 Cu at 3.22–3.28 Å, 3 Mn at 3.73 Å, 2 La at 3.88 Å
Mn ×3 at 0.4301 0.5434 0.0000; neighbours 5 P at 2.50–2.72 Å, 7 Cu at 2.75–2.94 Å, 2 Mn at 3.19 Å, 1 La at 3.73 Å
Cu ×3 at 0.3827 0.2937 0.5000; neighbours 4 P at 2.42–2.44 Å, 3 Cu at 2.59–2.83 Å, 2 Mn at 2.94 Å, 3 La at 3.22–3.34 Å
Cu ×3 at 0.6131 0.7862 0.5000; neighbours 4 P at 2.34–2.46 Å, 3 Cu at 2.59–2.70 Å, 4 Mn at 2.87–2.91 Å, 1 La at 3.24 Å
Cu ×3 at 0.7590 0.7103 0.0000; neighbours 4 P at 2.41–2.48 Å, 4 Cu at 2.70–2.83 Å, 1 Mn at 2.75 Å, 3 La at 3.24–3.28 Å
P ×3 at 0.6304 0.5482 0.5000; neighbours 5 Cu at 2.38–2.44 Å, 2 Mn at 2.72 Å, 2 La at 2.98 Å
P ×3 at 0.7449 0.9600 0.0000; neighbours 6 Cu at 2.43–2.48 Å, 1 Mn at 2.50 Å, 2 La at 3.00 Å
P ×1 at 0.3333 0.6667 0.5000; neighbours 3 Cu at 2.34 Å, 6 Mn at 2.68 Å
Volume 312.4 Å³ per formula unit, formation energy -12.20 eV per formula unit
Same arrangement of atoms: Sm2Mn3Cu9P7

### Hg3HN2O7
Space group P2_1/c (No. 14), 52 atoms in the conventional cell
Cell: a = 8.148 Å, b = 10.033 Å, c = 10.230 Å, β = 114.26 °
Hg ×4 at 0.8563 0.4601 0.9022; neighbours 2 O at 2.11–2.74 Å, 1 Hg at 2.51 Å
Hg ×4 at 0.7053 0.9176 0.7497; neighbours 5 O at 2.26–2.73 Å, 1 Hg at 2.51 Å
Hg ×4 at 0.6652 0.1664 0.7377; neighbours 2 O at 2.15–2.74 Å, 1 Hg at 2.51 Å
H ×4 at 0.6044 0.4198 0.6589; neighbours 1 O at 0.97 Å
N ×4 at 0.6755 0.6739 0.5913; neighbours 3 O at 1.23–1.29 Å
N ×4 at 0.0896 0.8074 0.9087; neighbours 3 O at 1.24–1.26 Å
O ×4 at 0.6852 0.6946 0.7192; neighbours 1 N at 1.29 Å, 1 Hg at 2.26 Å
O ×4 at 0.6630 0.7708 0.5130; neighbours 1 N at 1.24 Å, 1 Hg at 2.73 Å
O ×4 at 0.6785 0.5580 0.5524; neighbours 1 N at 1.23 Å
O ×4 at 0.6188 0.3763 0.7480; neighbours 1 H at 0.97 Å, 3 Hg at 2.11–2.68 Å
O ×4 at 0.0278 0.8220 0.7752; neighbours 1 N at 1.26 Å, 2 Hg at 2.71–2.74 Å
O ×4 at 0.2477 0.7640 0.9756; neighbours 1 N at 1.26 Å, 1 Hg at 2.74 Å
O ×4 at 0.9944 0.8320 0.9745; neighbours 1 N at 1.24 Å, 1 Hg at 2.67 Å
Volume 190.6 Å³ per formula unit, formation energy -5.44 eV per formula unit